Crystal structures (calculated, ±1.2 kcal/mol per atom)

Cs4HfO4
Space group P2_1/c (No. 14), 36 atoms in the conventional cell
Cell: a = 11.647 Å, b = 7.291 Å, c = 11.710 Å, β = 111.54 °
Cs ×4 at 0.5614 0.4188 0.2029
Cs ×4 at 0.6598 0.8896 0.0841
Cs ×4 at 0.8689 0.6640 0.3908
Cs ×4 at 0.9297 0.1815 0.2949
Hf ×4 at 0.7421 0.1275 0.4931
O ×4 at 0.5823 0.2291 0.4798
O ×4 at 0.7193 0.9936 0.3407
O ×4 at 0.8065 0.5302 0.1395
O ×4 at 0.8591 0.1698 0.0146
Volume 231.2 Å³ per formula unit, formation energy -475 kcal/mol

Cs2HfO3
Space group Cmcm (No. 63), 24 atoms in the conventional cell
Cell: a = 11.211 Å, b = 7.667 Å, c = 5.873 Å
Cs ×8 at 0.6629 0.6454 0.2500
Hf ×4 at 0.5000 0.9174 0.7500
O ×8 at 0.8817 0.5000 0.0000
O ×4 at 0.5000 0.3317 0.2500
Volume 126.2 Å³ per formula unit, formation energy -383 kcal/mol

CsHg
Space group P-1 (No. 2), 8 atoms in the conventional cell
Cell: a = 7.008 Å, b = 7.326 Å, c = 7.473 Å, α = 107.37 °, β = 102.81 °, γ = 91.93 °
Cs ×2 at 0.7536 0.3409 0.5495
Cs ×2 at 0.3125 0.2103 0.8572
Hg ×2 at 0.8082 0.8963 0.7117
Hg ×2 at 0.1345 0.7406 0.9450
Volume 88.7 Å³ per formula unit, formation energy -10 kcal/mol

CsHg2
Space group Imma (No. 74), 12 atoms in the conventional cell
Cell: a = 5.418 Å, b = 8.504 Å, c = 9.026 Å
Cs ×4 at 0.0000 0.7500 0.5580
Hg ×8 at 0.0000 0.0682 0.8347
Volume 104.0 Å³ per formula unit, formation energy -18 kcal/mol

Cs2HgI4
Space group P2_1 (No. 4), 14 atoms in the conventional cell
Cell: a = 7.732 Å, b = 8.216 Å, c = 10.818 Å, β = 110.22 °
Cs ×2 at 0.2015 0.2590 0.9076
Cs ×2 at 0.6960 0.7585 0.5357
Hg ×2 at 0.6869 0.2571 0.2765
I ×2 at 0.5508 0.4919 0.7870
I ×2 at 0.9229 0.2569 0.1358
I ×2 at 0.1411 0.7549 0.4476
I ×2 at 0.5483 0.0238 0.7861
Volume 322.5 Å³ per formula unit, formation energy -196 kcal/mol

Cs2HgI4
Space group P2_1/m (No. 11), 14 atoms in the conventional cell
Cell: a = 7.731 Å, b = 8.232 Å, c = 10.823 Å, β = 110.17 °
Cs ×2 at 0.6971 0.2500 0.0358
Cs ×2 at 0.2019 0.7500 0.4080
Hg ×2 at 0.3144 0.2500 0.2234
I ×4 at 0.4498 0.0157 0.7138
I ×2 at 0.0784 0.2500 0.3642
I ×2 at 0.8579 0.7500 0.0521
Volume 323.3 Å³ per formula unit, formation energy -196 kcal/mol


Crystal structures (±0.03 eV/atom)

### Cs3HgI5
Space group Pbca (No. 61), 72 atoms in the conventional cell
Cell: a = 9.970 Å, b = 18.482 Å, c = 18.170 Å
Cs ×8; neighbours 9 I at 3.75–4.66 Å
Cs ×8; neighbours 8 I at 3.72–4.17 Å
Cs ×8; neighbours 9 I at 3.85–4.10 Å
Hg ×8; neighbours 4 I at 2.74–2.80 Å
I ×8; neighbours 6 Cs at 3.75–3.90 Å
I ×8; neighbours 1 Hg at 2.74 Å, 5 Cs at 3.87–4.66 Å
I ×8; neighbours 1 Hg at 2.79 Å, 5 Cs at 3.83–4.29 Å
I ×8; neighbours 1 Hg at 2.80 Å, 5 Cs at 3.83–4.01 Å
I ×8; neighbours 1 Hg at 2.78 Å, 5 Cs at 3.72–4.17 Å
Volume 418.5 Å³ per formula unit, formation energy -1.350 eV/atom

### Cs2Hg3I8O
Space group Cm (No. 8), 28 atoms in the conventional cell
Cell: a = 7.465 Å, b = 21.335 Å, c = 7.623 Å, β = 111.32 °
Cs ×4; neighbours 1 O at 2.86 Å, 8 I at 3.89–4.46 Å
Hg ×4; neighbours 4 I at 2.69–2.84 Å
Hg ×2; neighbours 3 I at 2.68–2.87 Å
I ×2; neighbours 1 Hg at 2.68 Å, 2 Cs at 3.92 Å
I ×2; neighbours 1 O at 1.91 Å
I ×4; neighbours 2 Hg at 2.83 Å, 2 Cs at 4.03–4.12 Å
I ×4; neighbours 1 Hg at 2.69 Å, 3 Cs at 3.89–4.07 Å
I ×4; neighbours 2 Hg at 2.80–2.87 Å, 2 Cs at 4.12–4.46 Å
O ×2; neighbours 1 I at 1.91 Å, 2 Cs at 2.86 Å
Volume 565.5 Å³ per formula unit, formation energy -0.725 eV/atom

### Cs2HgSbI6
Space group Fm-3m (No. 225), 40 atoms in the conventional cell
Cell: a = 11.991 Å
Cs ×8; neighbours 12 I at 4.24 Å
Hg ×4; neighbours 6 I at 3.02 Å
Sb ×4; neighbours 6 I at 2.98 Å
I ×24; neighbours 1 Sb at 2.98 Å, 1 Hg at 3.02 Å, 4 Cs at 4.24 Å
Volume 431.0 Å³ per formula unit, formation energy -0.891 eV/atom
Same arrangement of atoms: Ba2YbReO6, Sr2CrMoO6, Ba2FeReO6, Sr2NiMoO6

### CsHgNdSe3
Space group Cmcm (No. 63), 24 atoms in the conventional cell
Cell: a = 4.304 Å, b = 15.706 Å, c = 11.152 Å
Cs ×4; neighbours 8 Se at 3.57–3.81 Å
Nd ×4; neighbours 6 Se at 2.96 Å
Hg ×4; neighbours 4 Se at 2.60–2.73 Å
Se ×8; neighbours 1 Hg at 2.60 Å, 2 Nd at 2.96 Å, 3 Cs at 3.74–3.81 Å
Se ×4; neighbours 2 Hg at 2.73 Å, 2 Nd at 2.96 Å, 2 Cs at 3.57 Å
Volume 188.5 Å³ per formula unit, formation energy -1.474 eV/atom

### Cs2HgO2
Space group I4/mmm (No. 139), 10 atoms in the conventional cell
Cell: a = 4.348 Å, c = 14.483 Å
Cs ×4; neighbours 5 O at 2.90–3.10 Å
Hg ×2; neighbours 2 O at 1.96 Å
O ×4; neighbours 1 Hg at 1.96 Å, 5 Cs at 2.90–3.10 Å
Volume 136.9 Å³ per formula unit, formation energy -1.221 eV/atom
Same arrangement of atoms: Sr2ZnN2, Sr2CoN2, K2NiO2, Ba2ZnN2

### Cs2Hg6S7
Space group P4_2nm (No. 102), 30 atoms in the conventional cell
Cell: a = 13.921 Å, c = 4.137 Å
Cs ×4; neighbours 8 S at 3.47–4.49 Å
Hg ×4; neighbours 3 S at 2.36–2.96 Å
Hg ×8; neighbours 4 S at 2.47–2.74 Å
S ×4; neighbours 4 Hg at 2.36–2.96 Å, 2 Cs at 3.54–3.57 Å
S ×2; neighbours 2 Hg at 2.37 Å, 4 Cs at 3.53–4.49 Å
S ×8; neighbours 3 Hg at 2.47–2.53 Å, 2 Cs at 3.47–3.50 Å
Volume 400.9 Å³ per formula unit, formation energy -0.558 eV/atom

### Cs2HgSe
Space group Fm-3m (No. 225), 16 atoms in the conventional cell
Cell: a = 8.475 Å
Cs ×8; neighbours 4 Se at 3.67 Å, 4 Hg at 3.67 Å
Hg ×4; neighbours 8 Cs at 3.67 Å
Se ×4; neighbours 8 Cs at 3.67 Å
Volume 152.2 Å³ per formula unit, formation energy -0.920 eV/atom

### CsHgSmSe3
Space group Cmcm (No. 63), 24 atoms in the conventional cell
Cell: a = 4.276 Å, b = 15.711 Å, c = 11.083 Å
Cs ×4; neighbours 8 Se at 3.57–3.78 Å
Sm ×4; neighbours 6 Se at 2.93 Å
Hg ×4; neighbours 4 Se at 2.59–2.72 Å
Se ×4; neighbours 2 Hg at 2.72 Å, 2 Sm at 2.94 Å, 2 Cs at 3.57 Å
Se ×8; neighbours 1 Hg at 2.59 Å, 2 Sm at 2.93 Å, 3 Cs at 3.74–3.78 Å
Volume 186.1 Å³ per formula unit, formation energy -1.464 eV/atom